# Crystal structures (computed, machine-learned potential, ±1.2 kcal/mol per atom)

### GdH5CPO7
Space group P-1 (No. 2), 30 atoms in the conventional cell
Cell: a = 6.504 Å, b = 6.894 Å, c = 7.524 Å, α = 110.23 °, β = 94.38 °, γ = 90.82 °
Gd ×2 at 0.1268 0.2233 0.9346
P ×2 at 0.6693 0.2518 0.0202
H ×2 at 0.4477 0.8432 0.5624
H ×2 at 0.7200 0.6737 0.6389
H ×2 at 0.5374 0.7624 0.3682
H ×2 at 0.8325 0.4841 0.6734
H ×2 at 0.6109 0.2858 0.2018
C ×2 at 0.9348 0.0912 0.4986
O ×2 at 0.1686 0.9268 0.6532
O ×2 at 0.5685 0.7820 0.5016
O ×2 at 0.7993 0.0584 0.9623
O ×2 at 0.1801 0.5711 0.9688
O ×2 at 0.2014 0.3717 0.2674
O ×2 at 0.0575 0.7566 0.3492
O ×2 at 0.4748 0.2324 0.8909
Volume 157.7 Å³ per formula unit, formation energy -645 kcal/mol

---

### Ti20Sb9Se3
Space group Pmn2_1 (No. 31), 64 atoms in the conventional cell
Cell: a = 16.470 Å, b = 6.944 Å, c = 10.075 Å
Ti ×4 at 0.7490 0.7180 0.5026
Ti ×2 at 0.0000 0.5943 0.2082
Ti ×2 at 0.5000 0.5810 0.2182
Ti ×4 at 0.7496 0.5758 0.2252
Ti ×4 at 0.0980 0.5608 0.9464
Ti ×4 at 0.6048 0.5532 0.9456
Ti ×2 at 0.0000 0.2228 0.9967
Ti ×2 at 0.5000 0.2350 0.9941
Ti ×4 at 0.7498 0.0928 0.2931
Ti ×2 at 0.0000 0.0586 0.2581
Ti ×2 at 0.5000 0.0735 0.2723
Ti ×4 at 0.6507 0.0577 0.5542
Ti ×4 at 0.1583 0.0572 0.5552
Sb ×4 at 0.1218 0.6850 0.6773
Sb ×4 at 0.6204 0.6825 0.6786
Sb ×4 at 0.6308 0.1834 0.8231
Sb ×4 at 0.1294 0.1838 0.8228
Sb ×2 at 0.0000 0.1596 0.5212
Se ×4 at 0.7527 0.6644 0.9809
Se ×2 at 0.5000 0.1609 0.5215
Volume 576.1 Å³ per formula unit, formation energy -529 kcal/mol

---

### ThAs8O18
Space group C2/c (No. 15), 108 atoms in the conventional cell
Cell: a = 18.142 Å, b = 5.179 Å, c = 17.248 Å, β = 99.07 °
Th ×4 at 0.5000 0.7796 0.2500
As ×8 at 0.1238 0.8175 0.9808
As ×8 at 0.1893 0.1414 0.1371
As ×8 at 0.3493 0.2838 0.2229
As ×8 at 0.0017 0.7734 0.0919
O ×8 at 0.2882 0.1986 0.1409
O ×8 at 0.2914 0.4066 0.2836
O ×8 at 0.4302 0.3865 0.0228
O ×8 at 0.3929 0.0299 0.2660
O ×8 at 0.4672 0.0261 0.1347
O ×8 at 0.0646 0.6456 0.0380
O ×8 at 0.1922 0.9204 0.0588
O ×8 at 0.4021 0.5089 0.1912
O ×8 at 0.0433 0.0080 0.1481
Volume 400.1 Å³ per formula unit, formation energy -1085 kcal/mol

---

### Zn2CdN2
Space group P-3m1 (No. 164), 5 atoms in the conventional cell
Cell: a = 3.431 Å, c = 5.937 Å
Zn ×2 at 0.6667 0.3333 0.1473
Cd ×1 at 0.0000 0.0000 0.5000
N ×2 at 0.6667 0.3333 0.7616
Volume 60.5 Å³ per formula unit, formation energy 20 kcal/mol

---

### Na3La8Mn3Ti9O36
Space group P1 (No. 1), 59 atoms in the conventional cell
Cell: a = 5.453 Å, b = 5.500 Å, c = 26.647 Å, α = 89.54 °, β = 89.42 °, γ = 60.43 °
Na ×1 at 0.6587 0.6649 0.9544
Na ×1 at 0.3336 0.3250 0.7897
Na ×1 at 0.3476 0.3237 0.2953
La ×1 at 0.9957 0.9966 0.8723
La ×1 at 0.6794 0.6667 0.4578
La ×1 at 0.6696 0.6552 0.7084
La ×1 at 0.3415 0.3297 0.5457
La ×1 at 0.9826 0.0140 0.1228
La ×1 at 0.0197 0.9844 0.3716
La ×1 at 0.6499 0.6796 0.2104
La ×1 at 0.3236 0.3331 0.0374
Ti ×1 at 0.9886 0.9971 0.9963
Ti ×1 at 0.6651 0.6580 0.8309
Ti ×1 at 0.3424 0.3138 0.6671
Ti ×1 at 0.3254 0.3304 0.9138
Ti ×1 at 0.0127 0.9976 0.5036
Ti ×1 at 0.9992 0.9862 0.7473
Ti ×1 at 0.6820 0.6499 0.3314
Ti ×1 at 0.6736 0.6575 0.5882
Ti ×1 at 0.3174 0.3494 0.1680
Mn ×1 at 0.3488 0.3270 0.4167
Mn ×1 at 0.9959 0.0031 0.2510
Mn ×1 at 0.6521 0.6730 0.0810
O ×1 at 0.2158 0.6579 0.9583
O ×1 at 0.5555 0.4442 0.8756
O ×1 at 0.9999 0.5520 0.8746
O ×1 at 0.6615 0.1075 0.9580
O ×1 at 0.8784 0.3407 0.7912
O ×1 at 0.1066 0.2157 0.9575
O ×1 at 0.2285 0.1132 0.7105
O ×1 at 0.4439 0.0002 0.8752
O ×1 at 0.6659 0.2181 0.7099
O ×1 at 0.3304 0.7863 0.7928
O ×1 at 0.5360 0.0117 0.6240
O ×1 at 0.7815 0.8876 0.7925
O ×1 at 0.8936 0.7741 0.5385
O ×1 at 0.1209 0.6602 0.7113
O ×1 at 0.3546 0.8812 0.5390
O ×1 at 0.0023 0.4728 0.6264
O ×1 at 0.2106 0.7117 0.4567
O ×1 at 0.4689 0.5435 0.6266
O ×1 at 0.5872 0.4229 0.3783
O ×1 at 0.7796 0.3524 0.5401
O ×1 at 0.0210 0.5391 0.3771
O ×1 at 0.6641 0.1312 0.4617
O ×1 at 0.9154 0.3104 0.2932
O ×1 at 0.1252 0.2395 0.4624
O ×1 at 0.1981 0.1212 0.2051
O ×1 at 0.4777 0.9485 0.3788
O ×1 at 0.6333 0.2520 0.2059
O ×1 at 0.3710 0.7459 0.2921
O ×1 at 0.5186 0.0480 0.1236
O ×1 at 0.7914 0.8790 0.2925
O ×1 at 0.8897 0.7719 0.0433
O ×1 at 0.0785 0.7031 0.2043
O ×1 at 0.3199 0.8917 0.0426
O ×1 at 0.9650 0.4730 0.1262
O ×1 at 0.4232 0.5793 0.1246
O ×1 at 0.7818 0.2959 0.0434
Volume 695.1 Å³ per formula unit, formation energy -4459 kcal/mol

---

### Na2ScHfP3O12
Space group Cc (No. 9), 76 atoms in the conventional cell
Cell: a = 15.373 Å, b = 8.804 Å, c = 8.965 Å, β = 124.32 °
Na ×4 at 0.0028 0.6048 0.7504
Na ×4 at 0.2499 0.2493 0.4904
Hf ×4 at 0.8956 0.7562 0.9404
Sc ×4 at 0.1038 0.2444 0.0595
P ×4 at 0.1425 0.3926 0.7372
P ×4 at 0.0013 0.9513 0.7536
P ×4 at 0.8574 0.3929 0.7663
O ×4 at 0.1266 0.3538 0.8851
O ×4 at 0.0564 0.0491 0.9201
O ×4 at 0.9533 0.3407 0.9464
O ×4 at 0.8728 0.6457 0.1138
O ×4 at 0.9423 0.9489 0.0831
O ×4 at 0.0465 0.6646 0.0545
O ×4 at 0.7589 0.6772 0.2352
O ×4 at 0.0797 0.1543 0.2527
O ×4 at 0.1516 0.4353 0.2351
O ×4 at 0.2406 0.3167 0.7654
O ×4 at 0.9171 0.8492 0.7477
O ×4 at 0.8509 0.5683 0.7632
Volume 250.5 Å³ per formula unit, formation energy -1331 kcal/mol

---

### Li2MnF4
Space group P4/mbm (No. 127), 14 atoms in the conventional cell
Cell: a = 8.561 Å, c = 3.214 Å
Li ×4 at 0.2609 0.2391 0.0000
Mn ×2 at 0.0000 0.5000 0.5000
F ×4 at 0.1134 0.3866 0.0000
F ×4 at 0.1732 0.6732 0.5000
Volume 117.8 Å³ per formula unit, formation energy -486 kcal/mol

---

### Li4CoCr3O8
Space group P2/m (No. 10), 16 atoms in the conventional cell
Cell: a = 4.961 Å, b = 5.732 Å, c = 5.021 Å, β = 109.17 °
Li ×2 at 0.0000 0.2445 0.0000
Li ×1 at 0.5000 0.0000 0.0000
Li ×1 at 0.5000 0.5000 0.0000
Cr ×1 at 0.0000 0.5000 0.5000
Cr ×2 at 0.5000 0.2480 0.5000
Co ×1 at 0.0000 0.0000 0.5000
O ×4 at 0.7618 0.2445 0.2756
O ×2 at 0.7487 0.0000 0.7236
O ×2 at 0.7410 0.5000 0.7293
Volume 134.9 Å³ per formula unit, formation energy -829 kcal/mol


# Crystal structures (±0.03 eV per atom)

Na2Sn8Si5S7O48
Space group P1 (No. 1), 210 atoms in the conventional cell
Cell: a = 8.484 Å, b = 14.708 Å, c = 22.573 Å, α = 89.83 °, β = 89.77 °, γ = 89.66 °
Na: neighbours 5 to 9 O at 2.25–3.04 Å
Si: neighbours 4 O at 1.58–1.65 Å
Sn: neighbours 6 O at 1.88–2.25 Å
S: neighbours 4 O at 1.44–1.51 Å
O: neighbours 0 to 1 Si at 1.58–1.65 Å, 1 Sn at 1.88–2.25 Å, 0 to 1 S at 1.44–1.51 Å, 0 to 1 Na at 2.25–3.04 Å
Volume 938.9 Å³ per formula unit, formation energy -138.65 eV per formula unit

NiNCl3
Space group P-3m1 (No. 164), 10 atoms in the conventional cell
Cell: a = 6.712 Å, c = 5.801 Å
Ni ×1; neighbours 6 Cl at 2.38 Å
Ni ×1; neighbours 6 Cl at 2.22 Å
N ×2
Cl ×6; neighbours 2 Ni at 2.22–2.38 Å
Volume 113.2 Å³ per formula unit, formation energy 2.28 eV per formula unit